## Crystal structures (calculated, from a machine-learned potential, ±3 kJ/mol per atom)

Ag2CuO2
Space group Immm (No. 71), 10 atoms in the conventional cell
Cell: a = 2.908 Å, b = 4.401 Å, c = 9.950 Å
Cu ×2; neighbours 4 O at 1.95 Å
Ag ×4; neighbours 4 O at 2.21–2.61 Å
O ×4; neighbours 2 Cu at 1.95 Å, 4 Ag at 2.21–2.61 Å
Volume 63.7 Å³ per formula unit, formation energy -167 kJ/mol

Ag2CuO2
Space group I4/mmm (No. 139), 10 atoms in the conventional cell
Cell: a = 3.972 Å, c = 8.385 Å
Cu ×2; neighbours 4 O at 1.99 Å
Ag ×4; neighbours 2 O at 2.10 Å
O ×4; neighbours 2 Cu at 1.99 Å, 2 Ag at 2.10 Å
Volume 66.1 Å³ per formula unit, formation energy -62 kJ/mol

AgCuO2
Space group Pmmm (No. 47), 4 atoms in the conventional cell
Cell: a = 2.857 Å, b = 3.276 Å, c = 5.346 Å
Cu ×1; neighbours 4 O at 1.90 Å
Ag ×1; neighbours 4 O at 2.17 Å
O ×2; neighbours 2 Cu at 1.90 Å, 2 Ag at 2.17 Å
Volume 50.0 Å³ per formula unit, formation energy -157 kJ/mol

Ag5Cu3P4O16
Space group Cc (No. 9), 112 atoms in the conventional cell
Cell: a = 18.156 Å, b = 5.041 Å, c = 16.364 Å, β = 115.61 °
Cu ×4; neighbours 4 O at 1.92–2.03 Å
Cu ×4; neighbours 5 O at 1.90–2.15 Å
Cu ×4; neighbours 5 O at 1.92–2.13 Å
Ag ×4; neighbours 6 O at 2.41–2.57 Å
Ag ×4; neighbours 7 O at 2.35–2.75 Å
Ag ×4; neighbours 6 O at 2.36–2.69 Å
Ag ×4; neighbours 5 O at 2.21–2.71 Å
Ag ×4; neighbours 5 O at 2.07–2.46 Å
P ×4; neighbours 4 O at 1.52–1.57 Å
P ×4; neighbours 4 O at 1.51–1.56 Å
P ×4; neighbours 4 O at 1.52–1.57 Å
P ×4; neighbours 4 O at 1.50–1.60 Å
O ×4; neighbours 1 P at 1.57 Å, 2 Cu at 2.02–2.11 Å, 1 Ag at 2.69 Å
O ×4; neighbours 1 P at 1.56 Å, 2 Cu at 2.03–2.04 Å, 1 Ag at 2.75 Å
O ×4; neighbours 1 P at 1.52 Å, 1 Cu at 1.95 Å, 1 Ag at 2.50 Å
O ×4; neighbours 1 P at 1.51 Å, 1 Cu at 1.92 Å, 1 Ag at 2.49 Å
O ×4; neighbours 1 P at 1.57 Å, 1 Cu at 1.94 Å, 2 Ag at 2.46–2.68 Å
O ×4; neighbours 1 P at 1.55 Å, 1 Cu at 1.92 Å, 2 Ag at 2.49–2.53 Å
O ×4; neighbours 1 P at 1.53 Å, 3 Ag at 2.36–2.46 Å
O ×4; neighbours 1 P at 1.54 Å, 3 Ag at 2.13–2.58 Å
O ×4; neighbours 1 P at 1.57 Å, 1 Cu at 1.92 Å, 2 Ag at 2.36–2.55 Å
O ×4; neighbours 1 P at 1.54 Å, 1 Cu at 1.97 Å, 2 Ag at 2.42–2.57 Å
O ×4; neighbours 1 P at 1.56 Å, 1 Cu at 1.90 Å, 2 Ag at 2.47–2.71 Å
O ×4; neighbours 1 P at 1.60 Å, 1 Cu at 2.01 Å, 3 Ag at 2.26–2.69 Å
O ×4; neighbours 1 P at 1.52 Å, 1 Cu at 2.13 Å, 1 Ag at 2.35 Å
O ×4; neighbours 1 P at 1.50 Å, 1 Cu at 2.15 Å, 1 Ag at 2.56 Å
O ×4; neighbours 1 P at 1.52 Å, 2 Ag at 2.21–2.41 Å
O ×4; neighbours 1 P at 1.56 Å, 2 Ag at 2.07–2.51 Å
Volume 337.6 Å³ per formula unit, formation energy -4130 kJ/mol

Ag2CuP2O7
Space group C2/c (No. 15), 48 atoms in the conventional cell
Cell: a = 15.653 Å, b = 5.515 Å, c = 8.299 Å, β = 117.55 °
Cu ×4; neighbours 4 O at 1.91–1.93 Å
Ag ×8; neighbours 6 O at 2.32–2.72 Å
P ×8; neighbours 4 O at 1.50–1.62 Å
O ×4; neighbours 2 P at 1.62 Å
O ×8; neighbours 1 P at 1.53 Å, 1 Cu at 1.91 Å, 1 Ag at 2.38 Å
O ×8; neighbours 1 P at 1.53 Å, 1 Cu at 1.93 Å, 2 Ag at 2.54–2.72 Å
O ×8; neighbours 1 P at 1.50 Å, 3 Ag at 2.32–2.69 Å
Volume 158.8 Å³ per formula unit, formation energy -1991 kJ/mol

Ag2Cu3P2O9
Space group P2_1/c (No. 14), 128 atoms in the conventional cell
Cell: a = 8.401 Å, b = 11.434 Å, c = 16.351 Å, β = 90.35 °
Cu ×4; neighbours 5 O at 1.91–2.45 Å
Cu ×4; neighbours 4 O at 1.89–2.03 Å
Cu ×4; neighbours 5 O at 1.90–2.33 Å
Cu ×4; neighbours 4 O at 1.92–1.96 Å
Cu ×4; neighbours 4 O at 1.92–1.96 Å
Cu ×4; neighbours 4 O at 1.89–1.96 Å
Ag ×4; neighbours 4 O at 2.28–2.72 Å
Ag ×4; neighbours 3 O at 2.20–2.51 Å
Ag ×4; neighbours 4 O at 2.18–2.66 Å
Ag ×4; neighbours 5 O at 2.38–2.59 Å
P ×4; neighbours 4 O at 1.53–1.55 Å
P ×4; neighbours 4 O at 1.53 Å
P ×4; neighbours 4 O at 1.50–1.57 Å
P ×4; neighbours 4 O at 1.52–1.56 Å
O ×4; neighbours 1 P at 1.57 Å, 2 Cu at 1.95–2.03 Å, 1 Ag at 2.72 Å
O ×4; neighbours 1 P at 1.55 Å, 1 Cu at 1.96 Å, 1 Ag at 2.18 Å
O ×4; neighbours 4 Cu at 1.89–1.93 Å
O ×4; neighbours 1 P at 1.54 Å, 1 Cu at 1.95 Å, 1 Ag at 2.38 Å
O ×4; neighbours 1 P at 1.54 Å, 1 Cu at 2.03 Å, 1 Ag at 2.46 Å
O ×4; neighbours 1 P at 1.55 Å, 1 Cu at 2.01 Å, 1 Ag at 2.28 Å
O ×4; neighbours 1 P at 1.53 Å, 1 Cu at 1.98 Å, 1 Ag at 2.40 Å
O ×4; neighbours 1 P at 1.50 Å, 1 Cu at 2.45 Å, 2 Ag at 2.51–2.59 Å
O ×4; neighbours 1 P at 1.56 Å, 2 Cu at 1.96 Å
O ×4; neighbours 1 P at 1.53 Å, 2 Ag at 2.30–2.53 Å
O ×4; neighbours 4 Cu at 1.90–1.92 Å
O ×4; neighbours 1 P at 1.55 Å, 1 Cu at 1.94 Å, 1 Ag at 2.19 Å
O ×4; neighbours 1 P at 1.52 Å, 1 Cu at 1.96 Å
O ×4; neighbours 1 P at 1.53 Å, 2 Ag at 2.32–2.55 Å
O ×4; neighbours 1 P at 1.55 Å, 1 Cu at 1.92 Å, 1 Ag at 2.20 Å
O ×4; neighbours 1 P at 1.54 Å, 1 Cu at 1.92 Å, 1 Ag at 2.22 Å
O ×4; neighbours 1 P at 1.56 Å, 2 Cu at 1.93–1.94 Å
O ×4; neighbours 1 P at 1.54 Å, 2 Cu at 1.91–2.33 Å, 1 Ag at 2.66 Å
Volume 196.3 Å³ per formula unit, formation energy -2343 kJ/mol

Rb6AgCuO4
Space group P4_1 (No. 76), 48 atoms in the conventional cell
Cell: a = 8.986 Å, c = 13.840 Å
Rb ×4; neighbours 4 O at 2.90–2.99 Å
Rb ×4; neighbours 4 O at 2.89–2.95 Å
Rb ×4; neighbours 4 O at 2.88–3.02 Å
Rb ×4; neighbours 4 O at 2.85–3.05 Å
Rb ×4; neighbours 4 O at 2.76–3.31 Å
Rb ×4; neighbours 4 O at 2.69–3.12 Å
Cu ×4; neighbours 2 O at 1.81 Å
Ag ×4; neighbours 2 O at 2.02 Å
O ×4; neighbours 1 Cu at 1.81 Å, 6 Rb at 2.76–3.31 Å
O ×4; neighbours 1 Ag at 2.02 Å, 6 Rb at 2.69–3.12 Å
O ×4; neighbours 1 Ag at 2.02 Å, 6 Rb at 2.69–3.05 Å
O ×4; neighbours 1 Cu at 1.81 Å, 6 Rb at 2.79–3.04 Å
Volume 279.4 Å³ per formula unit, formation energy -1309 kJ/mol

Ag2Sr2CuS2O2
Space group I4/mmm (No. 139), 18 atoms in the conventional cell
Cell: a = 3.968 Å, c = 19.154 Å
Sr ×4; neighbours 4 O at 2.58 Å, 4 S at 3.12 Å
Cu ×2; neighbours 4 O at 1.98 Å
Ag ×4; neighbours 4 S at 2.66 Å
S ×4; neighbours 4 Ag at 2.66 Å, 4 Sr at 3.12 Å
O ×4; neighbours 2 Cu at 1.98 Å, 4 Sr at 2.58 Å
Volume 150.8 Å³ per formula unit, formation energy -1320 kJ/mol